Relaxed crystal structures (computed, machine-learned potential, ±5 kJ/mol per atom)

### Mg17ZnAl11
Space group Cm (No. 8), 58 atoms in the conventional cell
Cell: a = 10.460 Å, b = 14.777 Å, c = 9.064 Å, β = 125.20 °
Mg ×2; neighbours 7 Mg at 3.03–3.52 Å, 6 Al at 3.07 Å
Mg ×2; neighbours 5 Al at 2.88–3.16 Å, 8 Mg at 3.03–3.52 Å
Mg ×2; neighbours 4 Mg at 3.10–3.13 Å, 11 Al at 3.17–3.20 Å, 1 Zn at 3.19 Å
Mg ×2; neighbours 1 Zn at 2.83 Å, 4 Al at 2.97–3.17 Å, 8 Mg at 3.05–3.52 Å
Mg ×2; neighbours 7 Mg at 3.03–3.52 Å, 6 Al at 3.08–3.09 Å
Mg ×4; neighbours 4 Al at 2.88–3.12 Å, 7 Mg at 3.02–3.15 Å, 1 Zn at 3.13 Å
Mg ×4; neighbours 4 Al at 2.88–3.19 Å, 1 Zn at 2.91 Å, 8 Mg at 3.03–3.49 Å
Mg ×4; neighbours 5 Al at 2.88–3.16 Å, 7 Mg at 3.03–3.14 Å
Mg ×4; neighbours 5 Mg at 3.02–3.49 Å, 5 Al at 3.06–3.08 Å, 1 Zn at 3.06 Å
Mg ×4; neighbours 5 Al at 2.89–3.16 Å, 8 Mg at 3.05–3.52 Å
Mg ×4; neighbours 5 Al at 2.88–3.16 Å, 8 Mg at 3.03–3.52 Å
Al ×2; neighbours 1 Zn at 2.65 Å, 2 Al at 2.76 Å, 8 Mg at 2.88–3.18 Å
Al ×4; neighbours 3 Al at 2.68–2.75 Å, 8 Mg at 2.88–3.20 Å
Al ×4; neighbours 2 Al at 2.69–2.72 Å, 1 Zn at 2.74 Å, 8 Mg at 2.89–3.17 Å
Al ×4; neighbours 3 Al at 2.69–2.76 Å, 8 Mg at 2.88–3.20 Å
Al ×4; neighbours 3 Al at 2.69–2.75 Å, 8 Mg at 2.88–3.19 Å
Al ×4; neighbours 3 Al at 2.69–2.75 Å, 8 Mg at 2.88–3.19 Å
Zn ×2; neighbours 3 Al at 2.65–2.74 Å, 8 Mg at 2.83–3.19 Å
Volume 572.4 Å³ per formula unit, formation energy -89 kJ/mol

### YbCe3
Space group Pm-3m (No. 221), 4 atoms in the conventional cell
Cell: a = 5.136 Å
Yb ×1; neighbours 12 Ce at 3.63 Å
Ce ×3; neighbours 4 Yb at 3.63 Å, 8 Ce at 3.63 Å
Volume 135.4 Å³ per formula unit, formation energy 23 kJ/mol

### Sr3Cr2N4
Space group C2/c (No. 15), 36 atoms in the conventional cell
Cell: a = 11.198 Å, b = 8.698 Å, c = 5.596 Å, β = 93.51 °
Sr ×8; neighbours 7 N at 2.60–3.41 Å
Sr ×4; neighbours 6 N at 2.57–2.71 Å
Cr ×8; neighbours 4 N at 1.90–2.01 Å, 1 Cr at 2.53 Å
N ×8; neighbours 2 Cr at 1.93–2.01 Å, 5 Sr at 2.70–2.96 Å
N ×8; neighbours 2 Cr at 1.90–1.95 Å, 5 Sr at 2.57–3.41 Å
Volume 136.0 Å³ per formula unit, formation energy -536 kJ/mol